## Relaxed crystal structures (calculated, ±0.05 eV/atom)

### Sr8Ni3N8
Space group C2/m (No. 12), 38 atoms in the conventional cell
Cell: a = 18.419 Å, b = 5.314 Å, c = 7.394 Å, β = 105.59 °
Sr ×4 at 0.0301 0.0000 0.7584; neighbours 5 N at 2.57–2.68 Å
Sr ×4 at 0.3301 0.0000 0.0236; neighbours 5 N at 2.56–2.75 Å
Sr ×4 at 0.4030 0.0000 0.5366; neighbours 5 N at 2.52–3.02 Å
Sr ×4 at 0.3001 0.5000 0.6883; neighbours 5 N at 2.58–2.68 Å
Ni ×2 at 0.5000 0.0000 0.0000; neighbours 2 N at 1.77 Å
Ni ×4 at 0.1875 0.0000 0.7052; neighbours 3 N at 1.80–1.84 Å
N ×4 at 0.1023 0.0000 0.5055; neighbours 1 Ni at 1.84 Å, 5 Sr at 2.57–2.68 Å
N ×4 at 0.1754 0.0000 0.9382; neighbours 1 Ni at 1.80 Å, 5 Sr at 2.65–2.75 Å
N ×4 at 0.2806 0.0000 0.6659; neighbours 1 Ni at 1.81 Å, 5 Sr at 2.56–2.68 Å
N ×4 at 0.0266 0.5000 0.7875; neighbours 1 Ni at 1.77 Å, 5 Sr at 2.52–3.02 Å
Volume 348.6 Å³ per formula unit, formation energy -0.494 eV/atom

---

### Sr3BeB6O13
Space group Pnma (No. 62), 92 atoms in the conventional cell
Cell: a = 12.728 Å, b = 9.982 Å, c = 8.014 Å
Sr ×8 at 0.0088 0.4975 0.7649; neighbours 8 O at 2.50–2.70 Å
Sr ×4 at 0.2377 0.7500 0.5949; neighbours 9 O at 2.45–2.75 Å
Be ×4 at 0.8403 0.2500 0.7910; neighbours 4 O at 1.58–1.69 Å
B ×8 at 0.6883 0.1251 0.9723; neighbours 4 O at 1.46–1.48 Å
B ×8 at 0.2376 0.5180 0.2872; neighbours 3 O at 1.34–1.38 Å
B ×4 at 0.0411 0.2500 0.9744; neighbours 3 O at 1.38 Å
B ×4 at 0.9712 0.7500 0.5645; neighbours 3 O at 1.32–1.39 Å
O ×8 at 0.2461 0.4008 0.3743; neighbours 2 B at 1.37–1.46 Å, 1 Sr at 2.71 Å
O ×4 at 0.0513 0.7500 0.6699; neighbours 1 B at 1.32 Å, 3 Sr at 2.45–2.69 Å
O ×4 at 0.7271 0.2500 0.9008; neighbours 2 B at 1.46 Å, 1 Be at 1.69 Å
O ×8 at 0.1981 0.4831 0.6486; neighbours 2 B at 1.38–1.46 Å, 2 Sr at 2.59–2.75 Å
O ×8 at 0.8296 0.3827 0.6749; neighbours 1 B at 1.34 Å, 1 Be at 1.62 Å, 2 Sr at 2.65–2.68 Å
O ×4 at 0.9545 0.2500 0.8694; neighbours 1 B at 1.39 Å, 1 Be at 1.58 Å, 2 Sr at 2.70 Å
O ×8 at 0.9136 0.6295 0.9819; neighbours 1 B at 1.38 Å, 3 Sr at 2.50–2.61 Å
O ×8 at 0.9254 0.8689 0.5103; neighbours 2 B at 1.39–1.48 Å, 2 Sr at 2.66–2.69 Å
Volume 254.5 Å³ per formula unit, formation energy -3.070 eV/atom

---

### MgLu2S4
Space group Pnma (No. 62), 28 atoms in the conventional cell
Cell: a = 7.660 Å, b = 7.208 Å, c = 11.107 Å
Lu ×4 at 0.0600 0.7500 0.8105; neighbours 7 S at 2.63–3.05 Å
Lu ×4 at 0.0575 0.2500 0.5158; neighbours 6 S at 2.51–2.77 Å
Mg ×4 at 0.1719 0.2500 0.8949; neighbours 4 S at 2.31–2.48 Å
S ×8 at 0.1213 0.5003 0.3395; neighbours 1 Mg at 2.48 Å, 4 Lu at 2.71–3.05 Å
S ×4 at 0.8814 0.2500 0.9519; neighbours 1 Mg at 2.31 Å, 2 Lu at 2.51–2.68 Å
S ×4 at 0.2383 0.7500 0.6062; neighbours 1 Mg at 2.45 Å, 3 Lu at 2.63–2.65 Å
Volume 153.3 Å³ per formula unit, formation energy -1.886 eV/atom